Relaxed crystal structures (computed, ±0.7 kcal/mol per atom)

### K2Ti6O13
Space group C2/m (No. 12), 42 atoms in the conventional cell
Cell: a = 15.527 Å, b = 3.785 Å, c = 9.085 Å, β = 99.77 °
K ×4; neighbours 11 O at 2.67–3.34 Å
Ti ×4; neighbours 6 O at 1.74–2.25 Å
Ti ×4; neighbours 6 O at 1.80–2.22 Å
Ti ×4; neighbours 6 O at 1.85–2.12 Å
O ×4; neighbours 2 Ti at 1.74–1.98 Å, 2 K at 2.90 Å
O ×4; neighbours 3 Ti at 1.94–2.05 Å, 2 K at 3.33 Å
O ×4; neighbours 2 Ti at 1.80–1.93 Å, 2 K at 2.75 Å
O ×4; neighbours 4 Ti at 1.97–2.25 Å
O ×2; neighbours 2 Ti at 1.85 Å, 4 K at 3.10 Å
O ×4; neighbours 4 Ti at 1.96–2.22 Å, 1 K at 3.34 Å
O ×4; neighbours 2 Ti at 1.81–1.94 Å, 2 K at 2.67 Å
Volume 263.1 Å³ per formula unit, formation energy -1533 kcal/mol

### Ca2BeSi2O7
Space group P-42_1m (No. 113), 24 atoms in the conventional cell
Cell: a = 7.388 Å, c = 4.973 Å
Ca ×4; neighbours 8 O at 2.35–2.77 Å
Be ×2; neighbours 4 O at 1.65 Å
Si ×4; neighbours 4 O at 1.60–1.66 Å
O ×8; neighbours 1 Si at 1.62 Å, 1 Be at 1.65 Å, 2 Ca at 2.39–2.77 Å
O ×2; neighbours 2 Si at 1.66 Å, 2 Ca at 2.42 Å
O ×4; neighbours 1 Si at 1.60 Å, 3 Ca at 2.35–2.48 Å
Volume 135.7 Å³ per formula unit, formation energy -936 kcal/mol